Crystal structures (computed, machine-learned potential, ±1.2 kcal/mol per atom)

RbH2NSO3
Space group Pbca (No. 61), 64 atoms in the conventional cell
Cell: a = 7.358 Å, b = 7.698 Å, c = 14.348 Å
Rb ×8 at 0.6298 0.3573 0.5825; neighbours 8 O at 2.91–3.47 Å, 3 N at 3.12–3.81 Å
H ×8 at 0.5855 0.9697 0.7258; neighbours 1 N at 1.02 Å
H ×8 at 0.5828 0.6067 0.8018; neighbours 1 N at 1.02 Å
S ×8 at 0.6227 0.3457 0.8619; neighbours 3 O at 1.45–1.47 Å, 1 N at 1.65 Å
N ×8 at 0.4987 0.5111 0.8262; neighbours 2 H at 1.02 Å, 1 S at 1.65 Å, 3 Rb at 3.12–3.81 Å
O ×8 at 0.5087 0.7126 0.6137; neighbours 1 S at 1.45 Å, 3 Rb at 2.91–3.04 Å
O ×8 at 0.7266 0.4092 0.9408; neighbours 1 S at 1.45 Å, 3 Rb at 2.91–3.01 Å
O ×8 at 0.7415 0.2926 0.7848; neighbours 1 S at 1.47 Å, 2 Rb at 3.06–3.47 Å
Volume 101.6 Å³ per formula unit, formation energy −238 kcal/mol

Rb5W3HN2S4O14
Space group P1 (No. 1), 58 atoms in the conventional cell
Cell: a = 6.514 Å, b = 12.484 Å, c = 12.863 Å, α = 92.51 °, β = 104.05 °, γ = 103.51 °
Rb ×1 at 0.4336 0.3495 0.3253; neighbours 8 O at 2.73–3.22 Å
Rb ×1 at 0.5023 0.6640 0.6677; neighbours 7 O at 2.76–3.63 Å
Rb ×1 at 0.2420 0.8608 0.1306; neighbours 8 O at 2.70–3.68 Å, 1 N at 2.85 Å
Rb ×1 at 0.7991 0.2087 0.8384; neighbours 8 O at 2.85–3.37 Å
Rb ×1 at 0.0937 0.8333 0.8130; neighbours 8 O at 2.79–3.76 Å
Rb ×1 at 0.9264 0.1730 0.1693; neighbours 9 O at 2.77–3.68 Å
Rb ×1 at 0.3486 0.5568 0.0878; neighbours 10 O at 2.80–3.50 Å
Rb ×1 at 0.5932 0.4500 0.9090; neighbours 9 O at 2.85–3.53 Å
Rb ×1 at 0.1424 0.2831 0.5722; neighbours 7 O at 2.96–3.62 Å
Rb ×1 at 0.8659 0.6964 0.4494; neighbours 7 O at 2.83–3.70 Å
H ×1 at 0.1165 0.4864 0.5032; neighbours 1 O at 1.04 Å
H ×1 at 0.9715 0.9918 0.0024; neighbours 1 O at 1.06 Å
W ×1 at 0.1472 0.0021 0.4451; neighbours 1 O at 2.40 Å, 4 W at 2.42–2.78 Å
W ×1 at 0.8629 0.9979 0.5634; neighbours 1 O at 2.36 Å, 4 W at 2.42–2.84 Å
W ×1 at 0.6620 0.0198 0.3840; neighbours 1 O at 2.34 Å, 3 W at 2.42–2.46 Å
W ×1 at 0.3815 0.9944 0.6206; neighbours 1 O at 2.40 Å, 3 W at 2.42–2.47 Å
W ×1 at 0.4659 0.8840 0.4796; neighbours 1 O at 2.21 Å, 4 W at 2.44–2.78 Å
W ×1 at 0.5534 0.1270 0.5167; neighbours 1 O at 2.22 Å, 4 W at 2.42–2.84 Å
S ×1 at 0.7767 0.8841 0.1959; neighbours 3 O at 1.43–1.47 Å, 1 N at 1.70 Å
S ×1 at 0.2246 0.1136 0.8131; neighbours 3 O at 1.44–1.47 Å, 1 N at 1.68 Å
S ×1 at 0.2707 0.6290 0.3342; neighbours 3 O at 1.43–1.48 Å, 1 N at 1.70 Å
S ×1 at 0.6990 0.4075 0.6106; neighbours 3 O at 1.44–1.49 Å, 1 N at 1.70 Å
S ×1 at 0.9104 0.4354 0.2452; neighbours 3 O at 1.44 Å, 1 N at 1.75 Å
S ×1 at 0.0428 0.5246 0.7922; neighbours 3 O at 1.44 Å, 1 N at 1.73 Å
S ×1 at 0.6260 0.7727 0.9726; neighbours 3 O at 1.44 Å, 1 N at 1.73 Å
S ×1 at 0.3800 0.2182 0.0335; neighbours 3 O at 1.44–1.46 Å, 1 N at 1.74 Å
N ×1 at 0.8009 0.8774 0.0677; neighbours 1 O at 1.40 Å, 2 S at 1.70–1.73 Å, 1 Rb at 2.85 Å
N ×1 at 0.1952 0.1145 0.9394; neighbours 1 O at 1.40 Å, 2 S at 1.68–1.74 Å
N ×1 at 0.0686 0.5273 0.3578; neighbours 1 O at 1.41 Å, 2 S at 1.70–1.75 Å
N ×1 at 0.9736 0.4555 0.6644; neighbours 1 O at 1.41 Å, 2 S at 1.70–1.73 Å
O ×1 at 0.4462 0.5821 0.3212; neighbours 1 S at 1.44 Å, 3 Rb at 2.83–2.90 Å
O ×1 at 0.6177 0.4908 0.5514; neighbours 1 S at 1.44 Å, 4 Rb at 2.92–3.62 Å
O ×1 at 0.7473 0.4900 0.1938; neighbours 1 S at 1.44 Å, 3 Rb at 2.95–3.53 Å
O ×1 at 0.9954 0.4404 0.8630; neighbours 1 S at 1.45 Å, 3 Rb at 2.85–3.26 Å
O ×1 at 0.8301 0.3388 0.2953; neighbours 1 S at 1.44 Å, 2 Rb at 2.73–2.85 Å
O ×1 at 0.2745 0.5724 0.8105; neighbours 1 S at 1.44 Å, 4 Rb at 2.76–3.71 Å
O ×1 at 0.6983 0.6759 0.0071; neighbours 1 S at 1.44 Å, 3 Rb at 2.86–3.68 Å
O ×1 at 0.2925 0.3142 0.0128; neighbours 1 S at 1.45 Å, 4 Rb at 2.90–3.68 Å
O ×1 at 0.8276 0.9821 0.0299; neighbours 1 H at 1.06 Å, 1 N at 1.40 Å, 2 Rb at 2.77–3.41 Å
O ×1 at 0.1702 0.0080 0.9716; neighbours 1 N at 1.40 Å, 2 Rb at 2.79–2.84 Å
O ×1 at 0.6565 0.7756 0.2079; neighbours 1 S at 1.43 Å, 3 Rb at 3.07–3.37 Å
O ×1 at 0.2866 0.2286 0.7954; neighbours 1 S at 1.44 Å, 4 Rb at 2.96–3.32 Å
O ×1 at 0.6736 0.8076 0.8740; neighbours 1 S at 1.44 Å, 3 Rb at 2.95–3.76 Å
O ×1 at 0.3628 0.1769 0.1348; neighbours 1 S at 1.44 Å, 3 Rb at 2.97–3.60 Å
O ×1 at 0.6651 0.9724 0.2066; neighbours 1 S at 1.47 Å, 1 W at 2.34 Å, 2 Rb at 2.70–2.81 Å
O ×1 at 0.3845 0.0509 0.8017; neighbours 1 S at 1.47 Å, 1 W at 2.40 Å, 2 Rb at 2.87–2.96 Å
O ×1 at 0.4037 0.7680 0.9776; neighbours 1 S at 1.45 Å, 3 Rb at 2.78–3.04 Å
O ×1 at 0.5960 0.2331 0.0142; neighbours 1 S at 1.46 Å, 3 Rb at 2.82–3.08 Å
O ×1 at 0.1630 0.6737 0.2417; neighbours 1 S at 1.43 Å, 3 Rb at 2.80–3.70 Å
O ×1 at 0.6044 0.3744 0.6983; neighbours 1 S at 1.44 Å, 3 Rb at 2.85–3.10 Å
O ×1 at 0.1719 0.4688 0.4369; neighbours 1 H at 1.04 Å, 1 N at 1.41 Å, 3 Rb at 2.96–3.63 Å
O ×1 at 0.0611 0.5286 0.5969; neighbours 1 N at 1.41 Å, 3 Rb at 2.88–3.24 Å
O ×1 at 0.3363 0.7032 0.4360; neighbours 1 S at 1.48 Å, 1 W at 2.21 Å, 3 Rb at 3.02–3.43 Å
O ×1 at 0.6822 0.3101 0.5355; neighbours 1 S at 1.49 Å, 1 W at 2.22 Å, 3 Rb at 2.92–3.60 Å
O ×1 at 0.0017 0.9184 0.2619; neighbours 1 S at 1.46 Å, 1 W at 2.40 Å, 2 Rb at 2.74–3.54 Å
O ×1 at 0.0052 0.0544 0.7497; neighbours 1 S at 1.46 Å, 1 W at 2.36 Å, 2 Rb at 2.93–3.05 Å
O ×1 at 0.0568 0.4168 0.1811; neighbours 1 S at 1.45 Å, 3 Rb at 2.80–3.01 Å
O ×1 at 0.9126 0.6050 0.7890; neighbours 1 S at 1.45 Å, 3 Rb at 2.79–3.22 Å
Volume 490.5 Å³ per formula unit, formation energy −693 kcal/mol

ReH4NO4
Space group I4_1/a (No. 88), 40 atoms in the conventional cell, origin choice 2
Cell: a = 5.977 Å, c = 12.320 Å
Re ×4 at 0.5000 0.2500 0.8750; neighbours 4 O at 1.73 Å
H ×16 at 0.1304 0.7029 0.9238; neighbours 1 N at 1.02 Å
N ×4 at 0.0000 0.2500 0.1250; neighbours 4 H at 1.02 Å
O ×16 at 0.3741 0.4519 0.7948; neighbours 1 Re at 1.73 Å
Volume 110.0 Å³ per formula unit, formation energy −251 kcal/mol
Same arrangement of atoms: TcH4NO4

Rh2H24N12O15
Space group Pna2_1 (No. 33), 212 atoms in the conventional cell
Cell: a = 14.550 Å, b = 12.052 Å, c = 10.249 Å
H ×4 at 0.4947 0.8195 0.8778; neighbours 1 N at 1.02 Å
H ×4 at 0.5031 0.8793 0.7350; neighbours 1 N at 1.02 Å
H ×4 at 0.4448 0.7641 0.7484; neighbours 1 N at 1.02 Å
H ×4 at 0.6500 0.8903 0.8775; neighbours 1 N at 1.02 Å
H ×4 at 0.7278 0.8002 0.9224; neighbours 1 N at 1.02 Å
H ×4 at 0.7383 0.8638 0.7809; neighbours 1 N at 1.02 Å
H ×4 at 0.6345 0.6519 0.9933; neighbours 1 N at 1.02 Å
H ×4 at 0.5234 0.6435 0.9556; neighbours 1 N at 1.02 Å
H ×4 at 0.5957 0.5434 0.9161; neighbours 1 N at 1.02 Å
H ×4 at 0.7259 0.5371 0.7036; neighbours 1 N at 1.02 Å
H ×4 at 0.7865 0.6533 0.6982; neighbours 1 N at 1.02 Å
H ×4 at 0.7612 0.5990 0.8389; neighbours 1 N at 1.03 Å
H ×4 at 0.4929 0.8210 0.3051; neighbours 1 N at 1.02 Å
H ×4 at 0.4399 0.7401 0.4102; neighbours 1 N at 1.02 Å
H ×4 at 0.4845 0.8596 0.4571; neighbours 1 N at 1.02 Å
H ×4 at 0.6397 0.8853 0.2935; neighbours 1 N at 1.02 Å
H ×4 at 0.7330 0.8615 0.3812; neighbours 1 N at 1.02 Å
H ×4 at 0.7155 0.7930 0.2453; neighbours 1 N at 1.02 Å
H ×4 at 0.5274 0.6454 0.2166; neighbours 1 N at 1.02 Å
H ×4 at 0.6391 0.6248 0.1980; neighbours 1 N at 1.02 Å
H ×4 at 0.5774 0.5365 0.2805; neighbours 1 N at 1.02 Å
H ×4 at 0.7322 0.5429 0.4765; neighbours 1 N at 1.02 Å
H ×4 at 0.7678 0.6103 0.3456; neighbours 1 N at 1.03 Å
H ×4 at 0.7870 0.6625 0.4898; neighbours 1 N at 1.02 Å
Rh ×4 at 0.6182 0.7090 0.7502; neighbours 2 O at 1.93–2.00 Å, 4 N at 2.04–2.08 Å
Rh ×4 at 0.6161 0.7062 0.4309; neighbours 2 O at 1.93–2.00 Å, 4 N at 2.04–2.07 Å
N ×4 at 0.5023 0.8040 0.7805; neighbours 3 H at 1.02 Å, 1 Rh at 2.06 Å
N ×4 at 0.6921 0.8287 0.8438; neighbours 3 H at 1.02 Å, 1 Rh at 2.04 Å
N ×4 at 0.5887 0.6275 0.9238; neighbours 3 H at 1.02 Å, 1 Rh at 2.08 Å
N ×4 at 0.7357 0.6127 0.7469; neighbours 3 H at 1.02 Å, 1 Rh at 2.07 Å
N ×4 at 0.4948 0.7920 0.3988; neighbours 3 H at 1.02 Å, 1 Rh at 2.07 Å
N ×4 at 0.6835 0.8247 0.3258; neighbours 3 H at 1.02 Å, 1 Rh at 2.04 Å
N ×4 at 0.5858 0.6188 0.2623; neighbours 3 H at 1.02 Å, 1 Rh at 2.07 Å
N ×4 at 0.7392 0.6204 0.4364; neighbours 3 H at 1.02 Å, 1 Rh at 2.07 Å
N ×4 at 0.9361 0.4341 0.5853; neighbours 3 O at 1.25 Å
N ×4 at 0.6413 0.3708 0.5740; neighbours 3 O at 1.24–1.27 Å
N ×4 at 0.6564 0.3642 0.0735; neighbours 3 O at 1.23–1.26 Å
N ×4 at 0.8120 0.6059 0.0940; neighbours 3 O at 1.24–1.28 Å
O ×4 at 0.5455 0.5920 0.6591; neighbours 1 O at 1.33 Å, 1 Rh at 2.00 Å
O ×4 at 0.5480 0.5884 0.5293; neighbours 1 O at 1.33 Å, 1 Rh at 2.00 Å
O ×4 at 0.6472 0.7840 0.5890; neighbours 2 Rh at 1.93 Å
O ×4 at 0.9446 0.3312 0.5828; neighbours 1 N at 1.25 Å
O ×4 at 0.9324 0.4840 0.6926; neighbours 1 N at 1.25 Å
O ×4 at 0.9301 0.4877 0.4809; neighbours 1 N at 1.25 Å
O ×4 at 0.6002 0.3423 0.6741; neighbours 1 N at 1.24 Å
O ×4 at 0.6099 0.3518 0.4629; neighbours 1 N at 1.25 Å
O ×4 at 0.7181 0.4198 0.5840; neighbours 1 N at 1.27 Å
O ×4 at 0.6427 0.2654 0.1098; neighbours 1 N at 1.26 Å
O ×4 at 0.6468 0.3866 0.9548; neighbours 1 N at 1.25 Å
O ×4 at 0.6783 0.4361 0.1531; neighbours 1 N at 1.23 Å
O ×4 at 0.8467 0.5759 0.1987; neighbours 1 N at 1.24 Å
O ×4 at 0.8399 0.5696 0.9879; neighbours 1 N at 1.24 Å
O ×4 at 0.7461 0.6760 0.0955; neighbours 1 N at 1.28 Å
Volume 449.3 Å³ per formula unit, formation energy −533 kcal/mol

H4NSO4
Space group P2_1/c (No. 14), 40 atoms in the conventional cell
Cell: a = 6.148 Å, b = 7.857 Å, c = 9.370 Å, β = 126.25 °
H ×4 at 0.6826 0.6518 0.9715; neighbours 1 N at 1.02 Å
H ×4 at 0.6947 0.5641 0.8124; neighbours 1 N at 1.02 Å
H ×4 at 0.4607 0.7097 0.7597; neighbours 1 N at 1.02 Å
H ×4 at 0.4443 0.5164 0.8263; neighbours 1 N at 1.03 Å
S ×4 at 0.0761 0.6487 0.3630; neighbours 4 O at 1.43–1.65 Å
N ×4 at 0.5717 0.6114 0.8428; neighbours 4 H at 1.02 Å
O ×4 at 0.1614 0.7919 0.4800; neighbours 1 S at 1.44 Å
O ×4 at 0.7954 0.6567 0.2114; neighbours 1 S at 1.45 Å
O ×4 at 0.2600 0.5931 0.3262; neighbours 1 S at 1.43 Å
O ×4 at 0.0930 0.4815 0.4764; neighbours 1 O at 1.48 Å, 1 S at 1.65 Å
Volume 91.3 Å³ per formula unit, formation energy −216 kcal/mol

H8N2S2O3
Space group P1 (No. 1), 30 atoms in the conventional cell
Cell: a = 5.960 Å, b = 6.017 Å, c = 8.738 Å, α = 87.15 °, β = 86.19 °, γ = 64.80 °
H ×1 at 0.3019 0.8040 0.7316; neighbours 1 N at 1.03 Å
H ×1 at 0.1892 0.7057 0.2684; neighbours 1 N at 1.03 Å
H ×1 at 0.4489 0.9715 0.7875; neighbours 1 N at 1.03 Å
H ×1 at 0.0240 0.5542 0.2197; neighbours 1 N at 1.03 Å
H ×1 at 0.9739 0.8986 0.9302; neighbours 1 N at 1.03 Å
H ×1 at 0.1058 0.0128 0.0522; neighbours 1 N at 1.02 Å
H ×1 at 0.5068 0.8506 0.6108; neighbours 1 N at 1.03 Å
H ×1 at 0.1581 0.4993 0.3929; neighbours 1 N at 1.03 Å
H ×1 at 0.9167 0.1949 0.9204; neighbours 1 N at 1.03 Å
H ×1 at 0.8044 0.0804 0.0735; neighbours 1 N at 1.03 Å
H ×1 at 0.6066 0.6669 0.7636; neighbours 1 N at 1.03 Å
H ×1 at 0.3323 0.4040 0.2325; neighbours 1 N at 1.03 Å
H ×1 at 0.8499 0.2509 0.5909; neighbours 1 N at 1.03 Å
H ×1 at 0.7008 0.1621 0.4639; neighbours 1 N at 1.02 Å
H ×1 at 0.7353 0.4219 0.4363; neighbours 1 N at 1.03 Å
H ×1 at 0.9818 0.1489 0.4163; neighbours 1 N at 1.03 Å
S ×1 at 0.1200 0.4691 0.7285; neighbours 3 O at 1.47–1.49 Å, 1 S at 1.98 Å
S ×1 at 0.5209 0.8901 0.2679; neighbours 3 O at 1.48 Å, 1 S at 1.98 Å
S ×1 at 0.3493 0.3337 0.8982; neighbours 1 S at 1.98 Å
S ×1 at 0.6619 0.6564 0.0987; neighbours 1 S at 1.98 Å
N ×1 at 0.9505 0.0461 0.9943; neighbours 4 H at 1.02 Å
N ×1 at 0.4649 0.8246 0.7243; neighbours 4 H at 1.03 Å
N ×1 at 0.1738 0.5419 0.2780; neighbours 4 H at 1.03 Å
N ×1 at 0.8173 0.2431 0.4776; neighbours 4 H at 1.02 Å
O ×1 at 0.0208 0.7399 0.7253; neighbours 1 S at 1.48 Å
O ×1 at 0.2459 0.9895 0.2724; neighbours 1 S at 1.48 Å
O ×1 at 0.9113 0.3955 0.7569; neighbours 1 S at 1.49 Å
O ×1 at 0.5973 0.0934 0.2444; neighbours 1 S at 1.48 Å
O ×1 at 0.2505 0.3683 0.5813; neighbours 1 S at 1.47 Å
O ×1 at 0.6150 0.7600 0.4142; neighbours 1 S at 1.48 Å
Volume 141.4 Å³ per formula unit, formation energy −252 kcal/mol